Crystal structure (computed, machine-learned potential, ±3 kJ/mol per atom)

Li2CoNi2O6
Space group Aea2 (No. 41), 44 atoms in the conventional cell
Cell: a = 9.797 Å, b = 4.931 Å, c = 8.307 Å
Li ×8 at 0.7509 0.8929 0.2516; neighbours 4 O at 1.95–2.11 Å
Co ×4 at 0.0000 0.0000 0.9972; neighbours 6 O at 1.90–1.92 Å
Ni ×4 at 0.0000 0.0000 0.3347; neighbours 6 O at 1.86–2.06 Å
Ni ×4 at 0.5000 0.0000 0.1638; neighbours 6 O at 1.86–1.90 Å
O ×8 at 0.5982 0.6686 0.4989; neighbours 2 Ni at 1.86 Å, 1 Co at 1.90 Å
O ×8 at 0.8916 0.1430 0.8276; neighbours 2 Ni at 1.86–2.06 Å, 1 Co at 1.90 Å, 2 Li at 1.95 Å
O ×8 at 0.1006 0.3301 0.6674; neighbours 2 Ni at 1.90 Å, 1 Co at 1.92 Å, 2 Li at 1.97–2.11 Å
Volume 100.3 Å³ per formula unit, formation energy -1491 kJ/mol